## Crystal structures (computed, machine-learned potential, ±0.05 eV/atom)

TbDyC4
Space group C2/m (No. 12), 12 atoms in the conventional cell
Cell: a = 7.187 Å, b = 3.653 Å, c = 7.173 Å, β = 118.78 °
Tb ×2 at 0.5000 0.0000 0.5000; neighbours 10 C at 2.45–2.67 Å, 6 Tb at 3.65–4.03 Å, 6 Dy at 3.66–4.02 Å
Dy ×2 at 0.5000 0.5000 0.0000; neighbours 10 C at 2.43–2.66 Å, 6 Dy at 3.65–4.03 Å, 6 Tb at 3.66–4.02 Å
C ×4 at 0.3021 0.5000 0.1958; neighbours 1 C at 1.30 Å, 3 Dy at 2.43–2.66 Å, 2 Tb at 2.67 Å
C ×4 at 0.8028 0.5000 0.6994; neighbours 1 C at 1.30 Å, 3 Tb at 2.45–2.67 Å, 2 Dy at 2.66 Å
Volume 82.5 Å³ per formula unit, formation energy -0.348 eV/atom

---

Dy3TlC
Space group P1 (No. 1), 5 atoms in the conventional cell
Cell: a = 5.895 Å, b = 5.896 Å, c = 5.902 Å, α = 94.87 °, β = 94.25 °, γ = 93.21 °
Dy ×1 at 0.4013 0.3991 0.9962; neighbours 1 C at 2.18 Å, 2 Tl at 3.06–3.14 Å, 6 Dy at 3.51–4.10 Å
Dy ×1 at 0.9948 0.4055 0.4017; neighbours 1 C at 2.18 Å, 2 Tl at 3.06–3.12 Å, 6 Dy at 3.51–4.12 Å
Dy ×1 at 0.4052 0.9953 0.3993; neighbours 1 C at 2.18 Å, 2 Tl at 3.06–3.13 Å, 6 Dy at 3.51–4.12 Å
Tl ×1 at 0.5156 0.5179 0.5217; neighbours 6 Dy at 3.06–3.14 Å
C ×1 at 0.1829 0.1823 0.1811; neighbours 3 Dy at 2.18 Å
Volume 203.4 Å³ per formula unit, formation energy 0.517 eV/atom

---

Er2C
Space group R-3m (No. 166), 9 atoms in the conventional cell
Cell: a = 3.531 Å, c = 17.837 Å
Er ×6 at 0.6667 0.3333 0.5746; neighbours 3 C at 2.43 Å, 12 Er at 3.35–3.87 Å
C ×3 at 0.0000 0.0000 0.5000; neighbours 6 Er at 2.43 Å
Volume 64.2 Å³ per formula unit, formation energy -0.451 eV/atom
Same arrangement of atoms: Tm2C, Gd2C

---

ErC2
Space group I4/mmm (No. 139), 6 atoms in the conventional cell
Cell: a = 3.598 Å, c = 6.111 Å
Er ×2 at 0.5000 0.5000 0.5000; neighbours 10 C at 2.41–2.63 Å, 12 Er at 3.60–3.98 Å
C ×4 at 0.0000 0.0000 0.6061; neighbours 1 C at 1.30 Å, 5 Er at 2.41–2.63 Å
Volume 39.6 Å³ per formula unit, formation energy -0.361 eV/atom
Same arrangement of atoms: NdC2, DyC2, YbC2, EuC2

---

Er4C7
Space group P2_1/c (No. 14), 22 atoms in the conventional cell
Cell: a = 3.628 Å, b = 13.576 Å, c = 6.346 Å, β = 104.74 °
Er ×4 at 0.0569 0.6613 0.6632; neighbours 9 C at 2.40–2.79 Å, 11 Er at 3.45–4.68 Å
Er ×4 at 0.3691 0.9447 0.7399; neighbours 7 C at 2.45–2.93 Å, 12 Er at 3.45–4.68 Å
C ×4 at 0.2631 0.1034 0.5471; neighbours 1 C at 1.33 Å, 5 Er at 2.46–2.79 Å
C ×4 at 0.4667 0.7847 0.9244; neighbours 1 C at 1.32 Å, 4 Er at 2.40–2.55 Å
C ×4 at 0.3756 0.1965 0.5431; neighbours 2 C at 1.32 Å, 4 Er at 2.45–2.93 Å
C ×2 at 0.0000 0.5000 0.5000; neighbours 6 Er at 2.41–2.57 Å
Volume 151.2 Å³ per formula unit, formation energy -0.446 eV/atom

---

Er4Fe34C3
Space group P-1 (No. 2), 41 atoms in the conventional cell
Cell: a = 6.438 Å, b = 6.462 Å, c = 12.826 Å, α = 83.27 °, β = 83.01 °, γ = 83.42 °
Er ×2 at 0.8425 0.3387 0.4210; neighbours 2 C at 2.48 Å, 19 Fe at 3.03–3.33 Å, 1 Er at 3.94 Å
Er ×2 at 0.8391 0.3388 0.9222; neighbours 1 C at 2.48 Å, 19 Fe at 2.99–3.30 Å, 1 Er at 3.95 Å
Fe ×2 at 0.5962 0.0990 0.2967; neighbours 13 Fe at 2.39–2.78 Å, 1 Er at 3.04 Å
Fe ×2 at 0.5967 0.0936 0.7999; neighbours 13 Fe at 2.39–2.78 Å, 1 Er at 3.03 Å
Fe ×2 at 0.1544 0.6579 0.3245; neighbours 1 C at 1.92 Å, 9 Fe at 2.46–2.67 Å, 3 Er at 3.09–3.27 Å
Fe ×2 at 0.1567 0.6550 0.8270; neighbours 1 C at 1.91 Å, 9 Fe at 2.47–2.68 Å, 3 Er at 3.10–3.23 Å
Fe ×2 at 0.6504 0.6567 0.5779; neighbours 1 C at 1.91 Å, 9 Fe at 2.47–2.68 Å, 3 Er at 3.10–3.27 Å
Fe ×2 at 0.6521 0.6563 0.0766; neighbours 9 Fe at 2.45–2.66 Å, 3 Er at 3.06–3.28 Å
Fe ×2 at 0.1546 0.1480 0.5774; neighbours 9 Fe at 2.46–2.68 Å, 3 Er at 3.07–3.32 Å
Fe ×2 at 0.1549 0.1524 0.0764; neighbours 9 Fe at 2.46–2.65 Å, 3 Er at 3.06–3.30 Å
Fe ×2 at 0.7838 0.7183 0.2487; neighbours 1 C at 1.86 Å, 10 Fe at 2.42–2.72 Å, 2 Er at 3.09–3.12 Å
Fe ×2 at 0.7842 0.7155 0.7507; neighbours 1 C at 1.86 Å, 10 Fe at 2.42–2.71 Å, 2 Er at 3.07–3.10 Å
Fe ×2 at 0.5018 0.2817 0.6085; neighbours 1 C at 1.86 Å, 10 Fe at 2.42–2.72 Å, 2 Er at 3.07–3.13 Å
Fe ×2 at 0.5002 0.2941 0.1018; neighbours 11 Fe at 2.43–3.50 Å, 2 Er at 2.99–3.05 Å
Fe ×2 at 0.2065 0.0006 0.3962; neighbours 11 Fe at 2.43–3.53 Å, 2 Er at 3.03 Å
Fe ×2 at 0.2075 0.9982 0.8977; neighbours 11 Fe at 2.42–3.51 Å, 2 Er at 3.00–3.06 Å
Fe ×1 at 0.5000 0.0000 0.5000; neighbours 10 Fe at 2.42–2.63 Å, 2 Er at 3.27 Å
Fe ×1 at 0.5000 0.0000 0.0000; neighbours 10 Fe at 2.42–2.58 Å, 2 Er at 3.26 Å
Fe ×2 at 0.9997 0.0017 0.2493; neighbours 10 Fe at 2.42–2.62 Å, 2 Er at 3.27–3.29 Å
Fe ×2 at 0.5022 0.4977 0.7519; neighbours 10 Fe at 2.42–2.63 Å, 2 Er at 3.26–3.33 Å
C ×2 at 0.0012 0.4995 0.7510; neighbours 4 Fe at 1.86–1.92 Å, 2 Er at 2.48 Å
C ×1 at 0.5000 0.5000 0.5000; neighbours 4 Fe at 1.86–1.91 Å, 2 Er at 2.48 Å
Volume 523.3 Å³ per formula unit, formation energy -0.031 eV/atom

---

Er15Fe8C25
Space group P3 (No. 143), 48 atoms in the conventional cell
Cell: a = 11.789 Å, c = 5.048 Å
Er ×3 at 0.5025 0.8348 0.5000; neighbours 5 C at 2.39–2.69 Å, 6 Fe at 2.69–3.16 Å, 8 Er at 3.36–4.42 Å
Er ×3 at 0.8449 0.0328 0.7575; neighbours 9 C at 2.40–3.18 Å, 3 Fe at 2.95–3.29 Å, 10 Er at 3.55–3.94 Å
Er ×3 at 0.4789 0.2996 0.2434; neighbours 9 C at 2.42–3.18 Å, 3 Fe at 2.97–3.28 Å, 10 Er at 3.54–3.94 Å
Er ×3 at 0.6214 0.5508 0.7486; neighbours 9 C at 2.44–3.11 Å, 3 Fe at 2.87–3.21 Å, 9 Er at 3.38–4.41 Å
Er ×3 at 0.7371 0.7825 0.2545; neighbours 9 C at 2.44–3.09 Å, 3 Fe at 2.87–3.21 Å, 9 Er at 3.36–4.42 Å
Fe ×3 at 0.2011 0.5334 0.9908; neighbours 3 C at 1.95 Å, 4 Fe at 2.53–2.71 Å, 6 Er at 3.04–3.16 Å
Fe ×1 at 0.6667 0.3333 0.7340; neighbours 3 C at 1.84 Å, 9 Er at 2.87–3.28 Å
Fe ×1 at 0.0000 0.0000 0.2667; neighbours 3 C at 1.84 Å, 9 Er at 2.87–3.29 Å
Fe ×3 at 0.5823 0.9148 0.9993; neighbours 4 C at 1.94–2.21 Å, 2 Fe at 2.53–2.55 Å, 6 Er at 2.69–3.21 Å
C ×3 at 0.7537 0.7904 0.7599; neighbours 1 C at 1.38 Å, 5 Er at 2.40–2.56 Å
C ×3 at 0.6269 0.5428 0.2440; neighbours 1 C at 1.39 Å, 5 Er at 2.42–2.55 Å
C ×3 at 0.4991 0.3074 0.7425; neighbours 1 C at 1.35 Å, 1 Fe at 1.84 Å, 5 Er at 2.49–3.18 Å
C ×3 at 0.8584 0.0262 0.2584; neighbours 1 C at 1.35 Å, 1 Fe at 1.84 Å, 5 Er at 2.49–3.18 Å
C ×3 at 0.6341 0.7794 0.8184; neighbours 1 C at 1.38 Å, 2 Fe at 1.95–2.18 Å, 5 Er at 2.51–3.09 Å
C ×3 at 0.5210 0.5590 0.1824; neighbours 1 C at 1.39 Å, 2 Fe at 1.95–2.21 Å, 5 Er at 2.51–3.11 Å
C ×3 at 0.4108 0.3483 0.7569; neighbours 1 C at 1.35 Å, 1 Fe at 1.94 Å, 5 Er at 2.44–2.86 Å
C ×3 at 0.7295 0.9856 0.2426; neighbours 1 C at 1.35 Å, 1 Fe at 1.94 Å, 5 Er at 2.44–2.86 Å
C ×1 at 0.3333 0.6667 0.7618; neighbours 3 Fe at 1.95 Å, 3 Er at 2.39 Å
Volume 607.6 Å³ per formula unit, formation energy -0.362 eV/atom

---

Er2Fe17C3
Space group P6_3/mmc (No. 194), 44 atoms in the conventional cell
Cell: a = 8.611 Å, c = 8.337 Å
Er ×2 at 0.3333 0.6667 0.7500; neighbours 3 C at 2.51 Å, 20 Fe at 2.98–3.24 Å
Er ×2 at 0.0000 0.0000 0.7500; neighbours 3 C at 2.46 Å, 18 Fe at 3.08–3.37 Å, 2 Er at 4.17 Å
Fe ×12 at 0.3805 0.0520 0.7500; neighbours 1 C at 1.86 Å, 10 Fe at 2.38–2.72 Å, 2 Er at 3.08–3.13 Å
Fe ×4 at 0.3333 0.6667 0.1072; neighbours 13 Fe at 2.38–2.72 Å, 1 Er at 2.98 Å
Fe ×12 at 0.1684 0.3367 0.5197; neighbours 1 C at 1.92 Å, 9 Fe at 2.48–2.68 Å, 3 Er at 3.12–3.37 Å
Fe ×6 at 0.5000 0.0000 0.5000; neighbours 10 Fe at 2.46–2.64 Å, 2 Er at 3.24 Å
C ×6 at 0.1652 0.3305 0.7500; neighbours 4 Fe at 1.86–1.92 Å, 2 Er at 2.46–2.51 Å
Volume 267.7 Å³ per formula unit, formation energy -0.061 eV/atom
Same arrangement of atoms: Y2Fe17C3, Tm2Fe17C3, Ho2Fe17C3, Dy2Mn17C3